Relaxed crystal structures (calculated, ±5 kJ/mol per atom)

Pr5Sn4
Space group Pnma (No. 62), 36 atoms in the conventional cell
Cell: a = 8.121 Å, b = 15.873 Å, c = 8.419 Å
Pr ×8; neighbours 6 Sn at 3.10–3.32 Å, 10 Pr at 3.63–4.53 Å
Pr ×8; neighbours 7 Sn at 3.28–3.62 Å, 11 Pr at 3.89–4.91 Å
Pr ×4; neighbours 6 Sn at 3.14–3.47 Å, 8 Pr at 3.63–3.94 Å
Sn ×8; neighbours 8 Pr at 3.10–3.62 Å, 1 Sn at 3.24 Å
Sn ×4; neighbours 1 Sn at 2.97 Å, 8 Pr at 3.14–3.48 Å
Sn ×4; neighbours 1 Sn at 2.97 Å, 8 Pr at 3.18–3.47 Å
Volume 271.3 Å³ per formula unit, formation energy -801 kJ/mol

---

MnNiSi
Space group F-43m (No. 216), 12 atoms in the conventional cell
Cell: a = 5.477 Å
Mn ×4; neighbours 4 Ni at 2.37 Å, 6 Si at 2.74 Å
Si ×4; neighbours 4 Ni at 2.37 Å, 6 Mn at 2.74 Å
Ni ×4; neighbours 4 Mn at 2.37 Å, 4 Si at 2.37 Å
Volume 41.1 Å³ per formula unit, formation energy -65 kJ/mol

Relaxed crystal structures (±0.05 eV per atom)

BeB2C2
Space group Pmmn (No. 59), 20 atoms in the conventional cell
Cell: a = 5.411 Å, b = 6.101 Å, c = 4.684 Å
Be ×4; neighbours 4 C at 1.81–1.97 Å, 3 B at 2.02 Å
B ×2; neighbours 3 C at 1.57 Å, 2 Be at 2.02 Å
B ×4; neighbours 3 C at 1.54–1.57 Å, 2 Be at 2.02 Å
B ×2; neighbours 3 C at 1.57 Å
C ×4; neighbours 3 B at 1.55–1.58 Å, 2 Be at 1.95 Å
C ×2; neighbours 3 B at 1.57 Å, 2 Be at 1.81 Å
C ×2; neighbours 3 B at 1.54–1.57 Å, 2 Be at 1.97 Å
Volume 38.7 Å³ per formula unit, formation energy -0.85 eV per formula unit

NaSc3H14P8O24
Space group P-1 (No. 2), 50 atoms in the conventional cell
Cell: a = 7.256 Å, b = 9.584 Å, c = 9.635 Å, α = 115.54 °, β = 101.61 °, γ = 100.91 °
Na ×1; neighbours 6 O at 2.32–2.42 Å
Sc ×1; neighbours 6 O at 2.07–2.12 Å
Sc ×2; neighbours 6 O at 2.06–2.12 Å
P ×2; neighbours 1 H at 1.39 Å, 3 O at 1.51–1.53 Å
P ×2; neighbours 1 H at 1.39 Å, 3 O at 1.50–1.58 Å
P ×2; neighbours 1 H at 1.39 Å, 3 O at 1.49–1.58 Å
P ×2; neighbours 1 H at 1.39 Å, 3 O at 1.49–1.59 Å
H ×2; neighbours 1 P at 1.39 Å
H ×2; neighbours 1 P at 1.39 Å
H ×2; neighbours 1 P at 1.39 Å
H ×2; neighbours 1 P at 1.39 Å
H ×2; neighbours 1 O at 0.99 Å
H ×2; neighbours 1 O at 1.00 Å
H ×2; neighbours 1 O at 0.98 Å
O ×2; neighbours 1 P at 1.51 Å, 1 Sc at 2.07 Å
O ×2; neighbours 1 P at 1.53 Å, 1 Sc at 2.10 Å
O ×2; neighbours 1 P at 1.53 Å, 1 Sc at 2.12 Å
O ×2; neighbours 1 P at 1.50 Å, 1 Sc at 2.08 Å
O ×2; neighbours 1 P at 1.50 Å, 1 Sc at 2.07 Å
O ×2; neighbours 1 H at 1.00 Å, 1 P at 1.58 Å, 1 Na at 2.42 Å
O ×2; neighbours 1 P at 1.49 Å, 1 Sc at 2.07 Å
O ×2; neighbours 1 P at 1.51 Å, 1 Sc at 2.12 Å
O ×2; neighbours 1 H at 0.99 Å, 1 P at 1.58 Å, 1 Na at 2.41 Å
O ×2; neighbours 1 P at 1.49 Å, 1 Sc at 2.06 Å
O ×2; neighbours 1 P at 1.49 Å, 1 Sc at 2.07 Å
O ×2; neighbours 1 H at 0.98 Å, 1 P at 1.59 Å, 1 Na at 2.32 Å
Volume 562.6 Å³ per formula unit, formation energy -103.57 eV per formula unit